## Crystal structures (calculated, ±0.7 kcal/mol per atom)

### BaIrO3
Space group C2/c (No. 15), 60 atoms in the conventional cell
Cell: a = 5.721 Å, b = 9.856 Å, c = 14.331 Å, β = 91.56 °
Ba ×4; neighbours 12 O at 2.71–3.37 Å
Ba ×8; neighbours 12 O at 2.61–3.21 Å
Ir ×4; neighbours 6 O at 1.99–2.00 Å
Ir ×8; neighbours 6 O at 2.00–2.04 Å
O ×8; neighbours 2 Ir at 1.99–2.03 Å, 4 Ba at 2.71–3.21 Å
O ×8; neighbours 2 Ir at 2.00–2.03 Å, 4 Ba at 2.66–3.21 Å
O ×8; neighbours 2 Ir at 2.00–2.03 Å, 4 Ba at 2.61–3.37 Å
O ×4; neighbours 2 Ir at 2.04 Å, 4 Ba at 2.84–2.86 Å
O ×8; neighbours 2 Ir at 2.00–2.02 Å, 4 Ba at 2.75–3.03 Å
Volume 67.3 Å³ per formula unit, formation energy -206 kcal/mol

### Li2AlFeO4
Space group Pca2_1 (No. 29), 64 atoms in the conventional cell
Cell: a = 10.380 Å, b = 5.238 Å, c = 13.074 Å
Li ×4; neighbours 4 O at 1.95–2.04 Å
Li ×4; neighbours 4 O at 1.97–2.01 Å
Li ×4; neighbours 4 O at 1.88–2.13 Å
Li ×4; neighbours 4 O at 1.89–2.16 Å
Al ×4; neighbours 4 O at 1.77 Å
Al ×4; neighbours 4 O at 1.74–1.77 Å
Fe ×4; neighbours 4 O at 1.88 Å
Fe ×4; neighbours 4 O at 1.84–1.89 Å
O ×4; neighbours 1 Al at 1.77 Å, 1 Fe at 1.88 Å, 2 Li at 2.01–2.06 Å
O ×4; neighbours 1 Al at 1.77 Å, 1 Fe at 1.88 Å, 2 Li at 2.01–2.04 Å
O ×4; neighbours 1 Al at 1.76 Å, 1 Fe at 1.88 Å, 2 Li at 1.97 Å
O ×4; neighbours 1 Al at 1.77 Å, 1 Fe at 1.87 Å, 2 Li at 1.98–2.00 Å
O ×4; neighbours 1 Al at 1.77 Å, 1 Fe at 1.88 Å, 2 Li at 1.88–2.16 Å
O ×4; neighbours 1 Al at 1.76 Å, 1 Fe at 1.88 Å, 2 Li at 1.89–2.13 Å
O ×4; neighbours 1 Al at 1.74 Å, 1 Fe at 1.89 Å, 2 Li at 1.97–2.03 Å
O ×4; neighbours 1 Al at 1.77 Å, 1 Fe at 1.84 Å, 2 Li at 1.95–1.99 Å
Volume 88.9 Å³ per formula unit, formation energy -452 kcal/mol

---

## Crystal structures (±0.05 eV/atom)

### IrGe
Space group Pnma (No. 62), 8 atoms in the conventional cell
Cell: a = 5.566 Å, b = 3.519 Å, c = 6.248 Å
Ge ×4 at 0.8113 0.2500 0.0765
Ir ×4 at 0.9974 0.2500 0.7040
Volume 30.6 Å³ per formula unit, formation energy -0.324 eV/atom

### Na5CoCO5
Space group Pmm2 (No. 25), 12 atoms in the conventional cell
Cell: a = 4.419 Å, b = 8.316 Å, c = 4.825 Å
Na ×2 at 0.0000 0.7210 0.5038
Na ×2 at 0.5000 0.7445 0.9955
Na ×1 at 0.0000 0.0000 0.9673
Co ×1 at 0.0000 0.5000 0.0061
C ×1 at 0.5000 0.0000 0.4290
O ×2 at 0.0000 0.7115 0.0064
O ×1 at 0.5000 0.0000 0.1624
O ×2 at 0.5000 0.8648 0.5595
Volume 177.3 Å³ per formula unit, formation energy -1.613 eV/atom

### CsBe4B3O9
Space group Pnma (No. 62), 68 atoms in the conventional cell
Cell: a = 8.382 Å, b = 13.330 Å, c = 6.393 Å
Cs ×4 at 0.9187 0.7500 0.8396
Be ×8 at 0.0634 0.5585 0.4118
Be ×8 at 0.2762 0.6426 0.1454
B ×4 at 0.0483 0.7500 0.3143
B ×8 at 0.1727 0.5317 0.8103
O ×8 at 0.9723 0.6618 0.3565
O ×8 at 0.2414 0.5576 0.3241
O ×8 at 0.0511 0.5337 0.6623
O ×8 at 0.2042 0.6128 0.9264
O ×4 at 0.1986 0.7500 0.2304
Volume 178.6 Å³ per formula unit, formation energy -2.928 eV/atom

### HgI2
Space group I4_1/amd (No. 141), 48 atoms in the conventional cell, origin choice 2
Cell: a = 8.712 Å, c = 24.520 Å
Hg ×16 at 0.2467 0.2500 0.4382
I ×8 at 0.5000 0.2500 0.5091
I ×8 at 0.0000 0.2500 0.5100
I ×16 at 0.2653 0.4847 0.6250
Volume 116.3 Å³ per formula unit, formation energy -0.362 eV/atom